Crystal structure (calculated, machine-learned potential, ±0.05 eV/atom)

### TbRh3Si2
Space group P6/mmm (No. 191), 6 atoms in the conventional cell
Cell: a = 5.477 Å, c = 3.624 Å
Tb ×1 at 0.0000 0.0000 0.0000; neighbours 6 Si at 3.16 Å, 12 Rh at 3.28 Å, 2 Tb at 3.62 Å
Si ×2 at 0.3333 0.6667 0.0000; neighbours 6 Rh at 2.40 Å, 3 Tb at 3.16 Å
Rh ×3 at 0.0000 0.5000 0.5000; neighbours 4 Si at 2.40 Å, 4 Rh at 2.74 Å, 4 Tb at 3.28 Å
Volume 94.2 Å³ per formula unit, formation energy −1.018 eV/atom